# Ba4GeN4 polymorphs (calculated, machine-learned potential, ±6 kJ/mol)

1) P2_1/c, 205.6 Å³ per formula unit, relative energy 216.3 kJ/mol; a = 3.969 Å, b = 17.390 Å, c = 11.917 Å, β = 91.7 °
   Ba: 5 to 6 N at 2.56–3.30 Å
   Ge: 2 N at 1.77 Å, 1 Ge at 2.86 Å
   N: 0 to 1 Ge at 1.77 Å, 4 to 6 Ba at 2.56–3.30 Å
2) P-1, 183.7 Å³ per formula unit, relative energy 0.0 kJ/mol; a = 6.823 Å, b = 6.843 Å, c = 9.096 Å, α = 74.0 °, β = 83.6 °, γ = 64.2 °
   Ba: 5 to 6 N at 2.57–3.20 Å, 0 to 1 Ge at 3.18 Å
   Ge: 4 N at 1.91–1.96 Å, 1 Ba at 3.18 Å
   N: 1 Ge at 1.91–1.96 Å, 5 to 6 Ba at 2.57–3.20 Å